## Crystal structure (calculated, from a machine-learned potential, ±1.5 kcal/mol per atom)

### Ac2ZnSn
Space group Fm-3m (No. 225), 16 atoms in the conventional cell
Cell: a = 7.936 Å
Ac ×8 at 0.2500 0.7500 0.7500
Zn ×4 at 0.0000 0.0000 0.5000
Sn ×4 at 0.0000 0.0000 0.0000
Volume 125.0 Å³ per formula unit, formation energy -46 kcal/mol
Same arrangement of atoms: Sc2CdHg, Sr2PtAu, Ac2CuGe, LiHo2Ir


## Crystal structures (±1.2 kcal/mol per atom)

LiSn2H3P4O16
Space group P1 (No. 1), 26 atoms in the conventional cell
Cell: a = 4.889 Å, b = 7.392 Å, c = 8.031 Å, α = 89.70 °, β = 88.81 °, γ = 76.19 °
Li ×1 at 0.8986 0.6725 0.6489; neighbours 5 O at 1.93–2.40 Å
Sn ×1 at 0.0117 0.4965 0.9997; neighbours 6 O at 2.01–2.04 Å
Sn ×1 at 0.4942 0.0104 0.4996; neighbours 6 O at 1.98–2.06 Å
P ×1 at 0.1324 0.7424 0.3408; neighbours 4 O at 1.49–1.60 Å
P ×1 at 0.3797 0.7737 0.8508; neighbours 4 O at 1.47–1.58 Å
P ×1 at 0.6320 0.2382 0.1560; neighbours 4 O at 1.51–1.55 Å
P ×1 at 0.8730 0.2631 0.6627; neighbours 4 O at 1.50–1.58 Å
H ×1 at 0.2730 0.4394 0.3891; neighbours 1 O at 0.98 Å
H ×1 at 0.5756 0.4936 0.5342; neighbours 1 O at 0.98 Å
H ×1 at 0.9615 0.0126 0.0239; neighbours 1 O at 1.03 Å
O ×1 at 0.1067 0.1584 0.5492; neighbours 1 P at 1.51 Å, 1 Sn at 1.98 Å
O ×1 at 0.0559 0.6830 0.1746; neighbours 1 P at 1.49 Å, 1 Sn at 2.02 Å
O ×1 at 0.1814 0.6365 0.8203; neighbours 1 P at 1.58 Å, 1 Li at 1.94 Å, 1 Sn at 2.04 Å
O ×1 at 0.2636 0.5584 0.4450; neighbours 1 H at 0.98 Å, 1 P at 1.60 Å, 1 Li at 2.40 Å
O ×1 at 0.3946 0.3344 0.0450; neighbours 1 P at 1.51 Å, 1 Sn at 2.01 Å
O ×1 at 0.5099 0.2130 0.3318; neighbours 1 P at 1.55 Å, 1 Sn at 2.02 Å
O ×1 at 0.2257 0.9480 0.9316; neighbours 1 P at 1.47 Å
O ×1 at 0.3492 0.8577 0.3293; neighbours 1 P at 1.51 Å, 1 Sn at 2.02 Å
O ×1 at 0.6369 0.1619 0.6717; neighbours 1 P at 1.52 Å, 1 Sn at 2.02 Å
O ×1 at 0.7778 0.0440 0.0944; neighbours 1 H at 1.03 Å, 1 P at 1.52 Å
O ×1 at 0.4921 0.8096 0.6723; neighbours 1 P at 1.57 Å, 1 Li at 2.01 Å, 1 Sn at 2.03 Å
O ×1 at 0.6359 0.6626 0.9429; neighbours 1 P at 1.53 Å, 1 Sn at 2.01 Å
O ×1 at 0.7664 0.4597 0.5785; neighbours 1 H at 0.98 Å, 1 P at 1.58 Å, 1 Li at 1.93 Å
O ×1 at 0.8391 0.3633 0.1766; neighbours 1 P at 1.54 Å, 1 Sn at 2.01 Å
O ×1 at 0.9680 0.3038 0.8320; neighbours 1 P at 1.50 Å, 1 Sn at 2.02 Å
O ×1 at 0.8852 0.8383 0.4539; neighbours 1 P at 1.53 Å, 1 Li at 1.98 Å, 1 Sn at 2.06 Å
Volume 281.8 Å³ per formula unit, formation energy -1290 kcal/mol

Sr7H12Cl2
Space group P-6 (No. 174), 21 atoms in the conventional cell
Cell: a = 9.883 Å, c = 3.897 Å
Sr ×3 at 0.2666 0.2162 0.5000; neighbours 7 H at 2.44–2.57 Å, 2 Cl at 3.11 Å, 2 Sr at 4.02 Å
Sr ×3 at 0.5587 0.6378 0.0000; neighbours 7 H at 2.39–2.77 Å, 2 Cl at 3.08 Å, 1 Sr at 3.66 Å
Sr ×1 at 0.6667 0.3333 0.0000; neighbours 9 H at 2.38–2.69 Å, 11 Sr at 3.66–4.02 Å
H ×3 at 0.5634 0.1170 0.5000; neighbours 5 Sr at 2.57–2.77 Å
H ×3 at 0.7159 0.7731 0.5000; neighbours 4 Sr at 2.43–2.53 Å
H ×3 at 0.8245 0.2144 0.0000; neighbours 4 Sr at 2.38–2.44 Å
H ×3 at 0.3015 0.3931 0.0000; neighbours 4 Sr at 2.47–2.52 Å
Cl ×1 at 0.0000 0.0000 0.0000; neighbours 6 Sr at 3.11 Å
Cl ×1 at 0.3333 0.6667 0.5000; neighbours 6 Sr at 3.08 Å
Volume 329.7 Å³ per formula unit, formation energy -478 kcal/mol

CaEuV4O12
Space group P1 (No. 1), 18 atoms in the conventional cell
Cell: a = 5.845 Å, b = 5.950 Å, c = 6.810 Å, α = 89.04 °, β = 88.65 °, γ = 74.97 °
Ca ×1 at 0.5337 0.5274 0.0407; neighbours 8 O at 2.33–2.64 Å
Eu ×1 at 0.0370 0.0493 0.5276; neighbours 9 O at 2.24–3.16 Å
V ×1 at 0.5024 0.0600 0.7520; neighbours 5 O at 1.66–2.11 Å
V ×1 at 0.5524 0.0241 0.2428; neighbours 5 O at 1.66–1.96 Å
V ×1 at 0.0321 0.5634 0.7472; neighbours 5 O at 1.65–2.12 Å
V ×1 at 0.0341 0.5455 0.2505; neighbours 5 O at 1.66–1.95 Å
O ×1 at 0.7581 0.1702 0.2572; neighbours 1 V at 1.66 Å, 1 Eu at 2.46 Å, 1 Ca at 2.64 Å
O ×1 at 0.6509 0.2622 0.7538; neighbours 1 V at 1.66 Å, 1 Ca at 2.50 Å, 1 Eu at 2.74 Å
O ×1 at 0.2688 0.6642 0.7559; neighbours 1 V at 1.65 Å, 1 Ca at 2.50 Å, 1 Eu at 2.81 Å
O ×1 at 0.1768 0.7520 0.2594; neighbours 1 V at 1.66 Å, 1 Eu at 2.53 Å, 1 Ca at 2.61 Å
O ×1 at 0.8239 0.8181 0.6778; neighbours 2 V at 1.75–2.11 Å, 1 Eu at 2.30 Å
O ×1 at 0.7318 0.7056 0.2795; neighbours 2 V at 1.79–1.93 Å, 1 Ca at 2.43 Å
O ×1 at 0.2075 0.2060 0.7869; neighbours 2 V at 1.73–2.12 Å, 1 Eu at 2.37 Å
O ×1 at 0.2815 0.2923 0.1981; neighbours 2 V at 1.83–1.96 Å, 1 Ca at 2.49 Å, 1 Eu at 3.16 Å
O ×1 at 0.4312 0.9924 0.4999; neighbours 2 V at 1.85–1.90 Å, 1 Eu at 2.24 Å
O ×1 at 0.5298 0.9161 0.9845; neighbours 2 V at 1.78–1.90 Å, 1 Ca at 2.33 Å
O ×1 at 0.0157 0.4302 0.5035; neighbours 2 V at 1.86 Å, 1 Eu at 2.24 Å
O ×1 at 0.9324 0.5211 0.9825; neighbours 2 V at 1.73–1.95 Å, 1 Ca at 2.35 Å
Volume 228.7 Å³ per formula unit, formation energy -1095 kcal/mol

KMo4O8
Space group P2/c (No. 13), 52 atoms in the conventional cell
Cell: a = 9.997 Å, b = 5.733 Å, c = 14.229 Å, β = 133.88 °
K ×2 at 0.0000 0.1219 0.2500; neighbours 12 O at 2.63–3.40 Å
K ×2 at 0.0000 0.6275 0.2500; neighbours 12 O at 2.63–3.47 Å
Mo ×4 at 0.5212 0.1233 0.0863; neighbours 6 O at 2.04–2.12 Å, 3 Mo at 2.54–2.84 Å
Mo ×4 at 0.4844 0.6286 0.4220; neighbours 6 O at 2.03 Å, 3 Mo at 2.50–2.84 Å
Mo ×4 at 0.1641 0.4012 0.0756; neighbours 6 O at 1.99–2.12 Å, 3 Mo at 2.53–2.85 Å
Mo ×4 at 0.1802 0.8412 0.0832; neighbours 6 O at 1.90–2.12 Å, 2 Mo at 2.53–2.85 Å
O ×4 at 0.3668 0.8715 0.0788; neighbours 3 Mo at 1.92–2.06 Å, 1 K at 3.40 Å
O ×4 at 0.6230 0.6209 0.9148; neighbours 3 Mo at 2.04 Å, 1 K at 3.47 Å
O ×4 at 0.6940 0.8746 0.1163; neighbours 3 Mo at 2.03–2.08 Å, 2 K at 2.63 Å
O ×4 at 0.3062 0.6241 0.8793; neighbours 3 Mo at 2.03 Å, 2 K at 2.65 Å
O ×4 at 0.2920 0.8849 0.7073; neighbours 3 Mo at 2.02–2.12 Å, 1 K at 3.37 Å
O ×4 at 0.0364 0.3744 0.4215; neighbours 3 Mo at 2.04–2.07 Å, 2 K at 2.64 Å
O ×4 at 0.0459 0.8774 0.4484; neighbours 3 Mo at 1.99–2.12 Å, 2 K at 2.89 Å
O ×4 at 0.3074 0.6260 0.2240; neighbours 3 Mo at 1.90–2.04 Å, 1 K at 3.34 Å
Volume 146.9 Å³ per formula unit, formation energy -607 kcal/mol